Crystal structures (calculated, ±0.05 eV per atom)

CuV8O20
Space group P1 (No. 1), 87 atoms in the conventional cell
Cell: a = 9.317 Å, b = 10.812 Å, c = 11.796 Å, α = 66.28 °, β = 85.38 °, γ = 75.53 °
V: neighbours 5 to 6 O at 1.57–2.71 Å
Cu: neighbours 3 to 4 O at 1.84–2.13 Å
O: neighbours 1 to 4 V at 1.57–2.71 Å, 0 to 1 Cu at 1.84–2.13 Å
Volume 351.0 Å³ per formula unit, formation energy -65.59 eV per formula unit

K5Na3Ta5Nb3O20
Space group P1 (No. 1), 144 atoms in the conventional cell
Cell: a = 11.230 Å, b = 11.295 Å, c = 17.489 Å, α = 108.83 °, β = 108.56 °, γ = 90.01 °
K: neighbours 9 to 10 O at 2.48–3.12 Å
Na: neighbours 7 to 10 O at 2.24–3.03 Å
Ta: neighbours 4 to 6 O at 1.83–2.22 Å
Nb: neighbours 4 to 5 O at 1.86–2.21 Å, 0 to 1 Nb at 2.50–2.79 Å
O: neighbours 0 to 2 Ta at 1.83–2.22 Å, 0 to 4 Na at 2.24–3.03 Å, 0 to 4 K at 2.48–3.12 Å, 0 to 3 Nb at 1.86–2.21 Å
Volume 494.3 Å³ per formula unit, formation energy -89.16 eV per formula unit

AgZn2WO6
Space group P2_1/c (No. 14), 20 atoms in the conventional cell
Cell: a = 5.162 Å, b = 5.178 Å, c = 9.661 Å, β = 120.22 °
Zn ×4 at 0.7202 0.4805 0.7367; neighbours 4 O at 1.96–2.04 Å
Ag ×2 at 0.5000 0.5000 0.0000; neighbours 6 O at 2.03–2.63 Å
W ×2 at 0.0000 0.5000 0.5000; neighbours 6 O at 1.89–1.95 Å
O ×4 at 0.9592 0.1969 0.6001; neighbours 1 W at 1.91 Å, 1 Zn at 1.96 Å, 1 Ag at 2.30 Å
O ×4 at 0.2695 0.3386 0.4480; neighbours 1 W at 1.89 Å, 1 Ag at 2.03 Å, 1 Zn at 2.04 Å
O ×4 at 0.6687 0.1252 0.7974; neighbours 1 W at 1.95 Å, 2 Zn at 1.99–2.01 Å, 1 Ag at 2.63 Å
Volume 111.6 Å³ per formula unit, formation energy -15.42 eV per formula unit

LaRhIn5
Space group P4/mmm (No. 123), 7 atoms in the conventional cell
Cell: a = 4.641 Å, c = 7.545 Å
La ×1 at 0.5000 0.5000 0.0000; neighbours 12 In at 3.28 Å, 2 Rh at 3.77 Å, 4 La at 4.64 Å
In ×1 at 0.0000 0.0000 0.0000; neighbours 8 In at 3.28 Å, 4 La at 3.28 Å
In ×4 at 0.0000 0.5000 0.6928; neighbours 2 Rh at 2.74 Å, 7 In at 2.91–3.28 Å, 2 La at 3.28 Å
Rh ×1 at 0.5000 0.5000 0.5000; neighbours 8 In at 2.74 Å, 2 La at 3.77 Å
Volume 162.5 Å³ per formula unit, formation energy -4.08 eV per formula unit


Li2CuV3O8 polymorphs (±9 kJ/mol)

1) P1, 142.3 Å³ per formula unit, relative energy 14.1 kJ/mol
   Li: 4 O at 1.94–2.03 Å
   V: 6 O at 1.68–2.27 Å
   Cu: 6 O at 1.93–2.35 Å
   O: 2 to 3 V at 1.68–2.27 Å, 1 Li at 1.94–2.03 Å, 0 to 1 Cu at 1.93–2.35 Å

2) Cc, 138.7 Å³ per formula unit, relative energy 29.5 kJ/mol
   Li: 4 O at 1.79–1.98 Å
   V: 6 O at 1.69–2.18 Å, 1 to 2 V at 2.83–2.86 Å
   Cu: 6 O at 1.97–2.46 Å
   O: 2 to 3 V at 1.69–2.18 Å, 1 Li at 1.79–1.98 Å, 0 to 1 Cu at 1.97–2.46 Å

3) P2_12_12_1, 140.4 Å³ per formula unit, relative energy 0.0 kJ/mol
   Li: 4 to 6 O at 1.93–2.13 Å
   V: 6 O at 1.74–2.14 Å, 0 to 2 V at 2.80 Å
   Cu: 4 O at 1.95–2.01 Å
   O: 2 to 3 V at 1.74–2.14 Å, 0 to 2 Li at 1.93–2.13 Å, 0 to 1 Cu at 1.95–2.01 Å

4) P2_12_12_1, 141.2 Å³ per formula unit, relative energy 19.9 kJ/mol
   Li: 4 O at 1.94–1.99 Å
   V: 6 O at 1.73–2.09 Å
   Cu: 6 O at 1.96–2.33 Å
   O: 2 to 3 V at 1.73–2.09 Å, 1 Li at 1.94–1.99 Å, 0 to 1 Cu at 1.96–2.33 Å

5) P4_3, 141.2 Å³ per formula unit, relative energy 21.2 kJ/mol
   Li: 4 O at 1.92–2.01 Å
   V: 6 O at 1.73–2.10 Å
   Cu: 6 O at 1.96–2.30 Å
   O: 2 to 3 V at 1.73–2.10 Å, 1 Li at 1.92–2.01 Å, 0 to 1 Cu at 1.96–2.30 Å

6) P1, 140.9 Å³ per formula unit, relative energy 15.1 kJ/mol
   Li: 4 to 6 O at 1.95–2.13 Å
   V: 6 O at 1.66–2.40 Å
   Cu: 4 O at 1.97–1.99 Å
   O: 2 to 3 V at 1.66–2.40 Å, 0 to 2 Li at 1.95–2.13 Å, 0 to 1 Cu at 1.97–1.99 Å


LiCuVO4 polymorphs (±7 meV/atom)

A) C2/c, 75.6 Å³ per formula unit, energy above the lowest 14 meV/atom; a = 5.809 Å, b = 8.308 Å, c = 6.333 Å, β = 98.1 °
   Li (0.500, 0.168, 0.750): 4 O at 1.94–2.06 Å
   V (0.500, 0.150, 0.250): 4 O at 1.70–1.73 Å
   Cu (0.500, 0.500, 0.000): 4 O at 1.94 Å
   O (0.506, 0.266, 0.029): 1 V at 1.70 Å, 1 Li at 1.94 Å, 1 Cu at 1.96 Å
   O (0.734, 0.019, 0.278): 1 V at 1.73 Å, 1 Cu at 1.94 Å, 1 Li at 2.06 Å
B) Imma, 70.6 Å³ per formula unit, energy above the lowest 0 meV/atom; a = 5.634 Å, b = 5.771 Å, c = 8.683 Å
   Li (0.250, 0.250, 0.750): 6 O at 2.09–2.16 Å
   V (0.500, 0.750, 0.885): 4 O at 1.67–1.80 Å
   Cu (0.000, 0.000, 0.000): 6 O at 1.96–2.38 Å
   O (0.736, 0.250, 0.502): 1 V at 1.80 Å, 2 Cu at 1.96 Å, 1 Li at 2.16 Å
   O (0.500, 0.515, 0.774): 1 V at 1.67 Å, 2 Li at 2.09 Å, 1 Cu at 2.38 Å
C) P4_3, 67.8 Å³ per formula unit, energy above the lowest 85 meV/atom; a = 6.140 Å, c = 7.189 Å
   Li (0.501, 0.735, 0.991): 6 O at 2.01–2.21 Å
   V (0.712, 0.982, 0.249): 6 O at 1.67–2.14 Å
   Cu (0.754, 0.788, 0.676): 5 O at 1.86–2.47 Å
   O (0.536, 0.775, 0.267): 1 V at 1.67 Å, 2 Li at 2.01–2.10 Å, 1 Cu at 2.30 Å
   O (0.548, 0.220, 0.209): 1 V at 1.80 Å, 1 Cu at 1.87 Å, 2 Li at 2.07 Å
   O (0.767, 0.953, 0.989): 2 Cu at 1.86–2.47 Å, 2 V at 1.90–2.14 Å, 1 Li at 2.11 Å
   O (0.771, 0.028, 0.494): 2 V at 1.82–2.06 Å, 1 Cu at 1.97 Å, 1 Li at 2.21 Å
D) C2/m, 82.2 Å³ per formula unit, energy above the lowest 78 meV/atom; a = 11.704 Å, b = 5.678 Å, c = 4.965 Å, β = 95.0 °
   Li (0.000, 0.000, 0.500): 6 O at 2.11–2.32 Å
   Li (0.000, 0.500, 0.000): 4 O at 2.08 Å
   V (0.149, 0.000, 0.927): 4 O at 1.66–1.81 Å
   Cu (0.250, 0.750, 0.500): 4 O at 1.95 Å
   O (0.923, 0.231, 0.203): 1 V at 1.66 Å, 2 Li at 2.08–2.11 Å
   O (0.218, 0.500, 0.234): 1 V at 1.81 Å, 2 Cu at 1.95 Å
   O (0.169, 0.000, 0.289): 1 V at 1.79 Å, 2 Cu at 1.96 Å, 1 Li at 2.32 Å


MgCuV2O6 polymorphs

a) Cm, 114.1 Å³ per formula unit, energy above the lowest 0 meV/atom
   Mg: 6 O at 2.01–2.21 Å
   V: 5 to 6 O at 1.70–2.32 Å
   Cu: 5 O at 1.90–2.21 Å
   O: 1 to 3 V at 1.70–2.32 Å, 0 to 2 Cu at 1.90–2.21 Å, 0 to 2 Mg at 2.01–2.21 Å
b) P-1, 111.2 Å³ per formula unit, energy above the lowest 21 meV/atom
   Mg: 6 O at 1.98–2.32 Å
   V: 5 O at 1.65–1.96 Å
   Cu: 4 O at 1.88–2.12 Å
   O: 0 to 1 Cu at 1.88–2.12 Å, 1 to 3 V at 1.65–1.96 Å, 0 to 2 Mg at 1.98–2.32 Å


V3Cu polymorphs (±3 kJ/mol)

1) I4/mmm, 53.2 Å³ per formula unit, energy above the lowest 0.0 kJ/mol; a = 3.691 Å, c = 7.805 Å
   V (0.500, 0.000, 0.750): 12 V at 2.61–3.69 Å, 4 Cu at 2.69 Å
   V (0.500, 0.500, 0.000): 4 Cu at 2.61 Å, 12 V at 2.69–3.69 Å
   Cu (0.500, 0.500, 0.500): 12 V at 2.61–2.69 Å

2) Fm-3m, 52.8 Å³ per formula unit, energy above the lowest 3.0 kJ/mol; a = 5.956 Å
   V (0.250, 0.750, 0.250): 10 V at 2.58–2.98 Å, 4 Cu at 2.58 Å
   V (0.000, 0.000, 0.000): 8 V at 2.58 Å, 6 Cu at 2.98 Å
   Cu (0.000, 0.000, 0.500): 14 V at 2.58–2.98 Å


Crystal structures (±0.7 kcal/mol per atom)

### Li3CuV4O12
Space group C2 (No. 5), 40 atoms in the conventional cell
Cell: a = 10.191 Å, b = 8.331 Å, c = 5.880 Å, β = 110.50 °
Li ×2 at 0.5000 0.4251 0.0000; neighbours 6 O at 1.99–2.32 Å
Li ×2 at 0.5000 0.2119 0.5000; neighbours 4 O at 2.02–2.10 Å
Li ×2 at 0.5000 0.7871 0.0000; neighbours 4 O at 2.00–2.12 Å
V ×4 at 0.2879 0.0962 0.0187; neighbours 4 O at 1.63–1.82 Å
V ×4 at 0.2867 0.9053 0.5161; neighbours 4 O at 1.64–1.82 Å
Cu ×2 at 0.5000 0.5731 0.5000; neighbours 6 O at 2.01–2.37 Å
O ×4 at 0.1141 0.1140 0.9220; neighbours 1 V at 1.67 Å, 2 Li at 2.00–2.10 Å, 1 Cu at 2.37 Å
O ×4 at 0.3546 0.2747 0.0259; neighbours 1 V at 1.63 Å, 1 Li at 1.99 Å
O ×4 at 0.6119 0.3877 0.4146; neighbours 1 V at 1.67 Å, 2 Li at 2.02–2.32 Å, 1 Cu at 2.08 Å
O ×4 at 0.3523 0.9684 0.8290; neighbours 2 V at 1.80–1.82 Å, 1 Li at 2.12 Å
O ×4 at 0.3554 0.0316 0.3302; neighbours 2 V at 1.80–1.82 Å, 1 Li at 2.10 Å
O ×4 at 0.3535 0.7251 0.5282; neighbours 1 V at 1.64 Å, 1 Cu at 2.01 Å
Volume 233.8 Å³ per formula unit, formation energy -1048 kcal/mol

---

### Li11Cu12V12O48
Space group P1 (No. 1), 83 atoms in the conventional cell
Cell: a = 10.082 Å, b = 10.083 Å, c = 10.413 Å, α = 102.21 °, β = 102.24 °, γ = 118.29 °
Li: neighbours 6 O at 2.01–2.24 Å
V: neighbours 4 O at 1.63–1.86 Å
Cu: neighbours 5 to 6 O at 1.86–2.47 Å
O: neighbours 1 V at 1.63–1.86 Å, 0 to 2 Cu at 1.86–2.47 Å, 0 to 2 Li at 2.01–2.24 Å
Volume 848.9 Å³ per formula unit, formation energy -3744 kcal/mol